## Crystal structures (computed, machine-learned potential, ±0.05 eV per atom)

Cs2CeO3
Space group Cmc2_1 (No. 36), 24 atoms in the conventional cell
Cell: a = 11.467 Å, b = 7.601 Å, c = 6.429 Å
Cs ×8 at 0.3347 0.3572 0.7363; neighbours 6 O at 2.94–3.29 Å
Ce ×4 at 0.5000 0.9071 0.7647; neighbours 5 O at 2.02–2.25 Å
O ×8 at 0.1216 0.4855 0.5062; neighbours 2 Ce at 2.24 Å, 4 Cs at 3.02–3.23 Å
O ×4 at 0.5000 0.3547 0.3182; neighbours 1 Ce at 2.02 Å, 4 Cs at 2.94–3.29 Å
Volume 140.1 Å³ per formula unit, formation energy -15.57 eV per formula unit

---

CsCeSiS4
Space group Pnma (No. 62), 28 atoms in the conventional cell
Cell: a = 17.676 Å, b = 6.640 Å, c = 6.459 Å
Cs ×4 at 0.2826 0.7500 0.9840; neighbours 9 S at 3.46–4.24 Å
Ce ×4 at 0.0232 0.7500 0.7894; neighbours 9 S at 2.86–3.86 Å
Si ×4 at 0.0870 0.7500 0.2857; neighbours 4 S at 2.09–2.12 Å
S ×4 at 0.1581 0.7500 0.5450; neighbours 1 Si at 2.09 Å, 1 Ce at 2.86 Å, 4 Cs at 3.50–4.24 Å
S ×4 at 0.4708 0.7500 0.1309; neighbours 1 Si at 2.12 Å, 4 Ce at 2.87–3.86 Å, 1 Cs at 3.46 Å
S ×8 at 0.1050 0.4991 0.0886; neighbours 1 Si at 2.12 Å, 2 Ce at 2.91–2.93 Å, 2 Cs at 3.62–3.63 Å
Volume 189.5 Å³ per formula unit, formation energy -12.03 eV per formula unit

---

CeCu
Space group Pnma (No. 62), 8 atoms in the conventional cell
Cell: a = 7.202 Å, b = 4.540 Å, c = 5.784 Å
Ce ×4 at 0.3228 0.2500 0.8682; neighbours 7 Cu at 2.97–3.13 Å, 10 Ce at 3.74–4.54 Å
Cu ×4 at 0.5366 0.7500 0.6188; neighbours 2 Cu at 2.71 Å, 7 Ce at 2.97–3.13 Å
Volume 47.3 Å³ per formula unit, formation energy -0.30 eV per formula unit

---

CeCu6
Space group Pnma (No. 62), 28 atoms in the conventional cell
Cell: a = 8.053 Å, b = 5.036 Å, c = 10.094 Å
Ce ×4 at 0.7598 0.2500 0.5648; neighbours 19 Cu at 2.88–3.36 Å, 6 Ce at 4.80–5.06 Å
Cu ×4 at 0.4015 0.2500 0.4844; neighbours 9 Cu at 2.44–2.99 Å, 3 Ce at 2.88–3.00 Å
Cu ×8 at 0.5648 0.9953 0.3087; neighbours 9 Cu at 2.44–2.68 Å, 3 Ce at 3.10–3.29 Å
Cu ×4 at 0.8545 0.7500 0.3571; neighbours 10 Cu at 2.51–3.06 Å, 4 Ce at 3.09–3.36 Å
Cu ×4 at 0.1823 0.7500 0.7446; neighbours 9 Cu at 2.45–2.73 Å, 3 Ce at 3.16–3.23 Å
Cu ×4 at 0.4380 0.7500 0.9037; neighbours 8 Cu at 2.47–3.06 Å, 3 Ce at 2.92 Å
Volume 102.3 Å³ per formula unit, formation energy -0.99 eV per formula unit

---

CeCu2
Space group Imma (No. 74), 12 atoms in the conventional cell
Cell: a = 4.433 Å, b = 6.964 Å, c = 7.430 Å
Ce ×4 at 0.0000 0.2500 0.4618; neighbours 12 Cu at 3.02–3.20 Å, 8 Ce at 3.53–4.82 Å
Cu ×8 at 0.5000 0.0515 0.6659; neighbours 4 Cu at 2.54–2.76 Å, 6 Ce at 3.02–3.20 Å
Volume 57.3 Å³ per formula unit, formation energy -0.59 eV per formula unit

---

CeCu5
Space group P6/mmm (No. 191), 6 atoms in the conventional cell
Cell: a = 5.122 Å, c = 4.093 Å
Ce ×1 at 0.0000 0.0000 0.0000; neighbours 18 Cu at 2.96–3.28 Å, 2 Ce at 4.09 Å
Cu ×3 at 0.5000 0.5000 0.5000; neighbours 8 Cu at 2.52–2.56 Å, 4 Ce at 3.28 Å
Cu ×2 at 0.6667 0.3333 0.0000; neighbours 9 Cu at 2.52–2.96 Å, 3 Ce at 2.96 Å
Volume 93.0 Å³ per formula unit, formation energy -0.89 eV per formula unit
Same arrangement of atoms: CeIr5, TbRh5, YFe5, RbAu5

---

Ce3Cu
Space group Cm (No. 8), 8 atoms in the conventional cell
Cell: a = 6.584 Å, b = 10.815 Å, c = 3.489 Å, β = 121.76 °
Ce ×4 at 0.5553 0.2903 0.5543; neighbours 3 Cu at 2.97–3.73 Å, 13 Ce at 3.26–4.79 Å
Ce ×2 at 0.4745 0.0000 0.9770; neighbours 4 Cu at 3.02–3.60 Å, 14 Ce at 3.26–4.79 Å
Cu ×2 at 0.4151 0.5000 0.9142; neighbours 10 Ce at 2.97–3.73 Å
Volume 105.6 Å³ per formula unit, formation energy -0.13 eV per formula unit

---

Rb2CuCeF6
Space group Fm-3m (No. 225), 40 atoms in the conventional cell
Cell: a = 8.983 Å
Rb ×8 at 0.7500 0.2500 0.2500; neighbours 12 F at 3.18 Å
Ce ×4 at 0.5000 0.0000 0.0000; neighbours 6 F at 2.26 Å
Cu ×4 at 0.5000 0.0000 0.5000; neighbours 6 F at 2.23 Å
F ×24 at 0.7479 0.5000 0.0000; neighbours 1 Cu at 2.23 Å, 1 Ce at 2.26 Å, 4 Rb at 3.18 Å
Volume 181.2 Å³ per formula unit, formation energy -30.90 eV per formula unit
Same arrangement of atoms: Ba2PrZrO6, Rb2NaMoF6, MgPb2ReO6, Rb2LiVCl6